# Crystal structures of Mg3Ho (computed, machine-learned potential, ±3 kJ/mol)

a) P6_3/mmc, 97.9 Å³ per formula unit, energy above the lowest 0.0 kJ/mol; a = 6.614 Å, c = 5.165 Å
   Ho (0.333, 0.667, 0.750): 12 Mg at 3.23–3.31 Å, 6 Ho at 4.61 Å
   Mg (0.327, 0.163, 0.750): 8 Mg at 3.19–3.37 Å, 4 Ho at 3.23–3.31 Å

b) Fm-3m, 95.5 Å³ per formula unit, energy above the lowest 1.1 kJ/mol; a = 7.256 Å
   Ho (0.000, 0.000, 0.000): 14 Mg at 3.14–3.63 Å
   Mg (0.250, 0.750, 0.750): 4 Mg at 3.14 Å, 4 Ho at 3.14 Å
   Mg (0.000, 0.500, 0.000): 8 Mg at 3.14 Å, 6 Ho at 3.63 Å